## Crystal structures (calculated, ±0.05 eV/atom)

ErMnSi
Space group Pnma (No. 62), 12 atoms in the conventional cell
Cell: a = 6.913 Å, b = 4.017 Å, c = 7.925 Å
Er ×4 at 0.5255 0.2500 0.6786; neighbours 5 Si at 2.91–2.93 Å, 6 Mn at 3.10–3.27 Å, 6 Er at 3.49–4.02 Å
Mn ×4 at 0.3626 0.7500 0.9424; neighbours 4 Si at 2.54–2.70 Å, 2 Mn at 2.91 Å, 6 Er at 3.10–3.27 Å
Si ×4 at 0.7725 0.2500 0.3777; neighbours 4 Mn at 2.54–2.70 Å, 5 Er at 2.91–2.93 Å
Volume 55.0 Å³ per formula unit, formation energy -0.629 eV/atom

---

SmEr3Mn8
Space group P3m1 (No. 156), 12 atoms in the conventional cell
Cell: a = 5.413 Å, c = 8.589 Å
Sm ×1 at 0.0000 0.0000 0.5625; neighbours 12 Mn at 3.13–3.17 Å, 4 Er at 3.23–3.31 Å
Er ×1 at 0.6667 0.3333 0.4370; neighbours 12 Mn at 3.13–3.17 Å, 1 Er at 3.22 Å, 3 Sm at 3.31 Å
Er ×1 at 0.6667 0.3333 0.0624; neighbours 12 Mn at 3.08–3.17 Å, 4 Er at 3.22–3.30 Å
Er ×1 at 0.0000 0.0000 0.9387; neighbours 12 Mn at 3.07–3.17 Å, 1 Sm at 3.23 Å, 3 Er at 3.30 Å
Mn ×1 at 0.3333 0.6667 0.4993; neighbours 6 Mn at 2.67 Å, 3 Er at 3.17 Å, 3 Sm at 3.17 Å
Mn ×1 at 0.3333 0.6667 0.9996; neighbours 6 Mn at 2.63 Å, 6 Er at 3.17 Å
Mn ×3 at 0.5005 0.0011 0.7533; neighbours 6 Mn at 2.63–2.72 Å, 4 Er at 3.08–3.14 Å, 2 Sm at 3.16 Å
Mn ×3 at 0.1666 0.3331 0.2468; neighbours 6 Mn at 2.64–2.71 Å, 5 Er at 3.07–3.16 Å, 1 Sm at 3.13 Å
Volume 218.0 Å³ per formula unit, formation energy -0.025 eV/atom
Same arrangement of atoms: Nb3Cr8Al, Zr3Mn8Al, Ta3Fe8Al, Be8NbCr3

---

SmErMn4
Space group F-43m (No. 216), 24 atoms in the conventional cell
Cell: a = 7.671 Å
Sm ×4 at 0.2500 0.7500 0.2500; neighbours 12 Mn at 3.18 Å, 4 Er at 3.32 Å
Er ×4 at 0.0000 0.0000 0.0000; neighbours 12 Mn at 3.18 Å, 4 Sm at 3.32 Å
Mn ×16 at 0.1254 0.1254 0.3746; neighbours 6 Mn at 2.70–2.72 Å, 3 Er at 3.18 Å, 3 Sm at 3.18 Å
Volume 112.8 Å³ per formula unit, formation energy -0.007 eV/atom
Same arrangement of atoms: LaPrAl4, YbNi4Sn, TmNi4Cd, LuNi4In

---

ErMnSn2
Space group Pbam (No. 55), 48 atoms in the conventional cell
Cell: a = 10.354 Å, b = 11.389 Å, c = 8.891 Å
Er ×8 at 0.8312 0.4528 0.7453; neighbours 8 Sn at 3.05–3.28 Å, 4 Mn at 3.40–3.54 Å, 5 Er at 3.66–4.53 Å
Er ×4 at 0.8362 0.1798 0.5000; neighbours 7 Sn at 3.01–3.27 Å, 6 Mn at 3.42–3.51 Å, 4 Er at 3.80 Å
Mn ×8 at 0.5853 0.2543 0.7476; neighbours 6 Sn at 2.72–2.87 Å, 1 Mn at 2.93 Å, 5 Er at 3.40–3.54 Å
Mn ×4 at 0.5000 0.5000 0.7421; neighbours 6 Sn at 2.80–2.85 Å, 2 Mn at 2.93 Å, 4 Er at 3.42–3.47 Å
Sn ×8 at 0.8324 0.1810 0.8391; neighbours 3 Mn at 2.81–2.84 Å, 4 Sn at 2.86–3.46 Å, 3 Er at 3.01–3.21 Å
Sn ×4 at 0.5375 0.1237 0.0000; neighbours 2 Mn at 2.74 Å, 6 Sn at 2.92–3.43 Å, 4 Er at 3.23–3.28 Å
Sn ×4 at 0.5411 0.1203 0.5000; neighbours 2 Mn at 2.72 Å, 2 Sn at 2.87–3.32 Å, 6 Er at 3.11–3.19 Å
Sn ×4 at 0.6279 0.4071 0.0000; neighbours 4 Mn at 2.85–2.87 Å, 2 Er at 3.13 Å, 4 Sn at 3.36–3.46 Å
Sn ×4 at 0.6335 0.3998 0.5000; neighbours 4 Mn at 2.80 Å, 5 Er at 3.05–3.27 Å, 1 Sn at 3.32 Å
Volume 87.4 Å³ per formula unit, formation energy -0.527 eV/atom

---

ErMn6Sn6
Space group P6/mmm (No. 191), 13 atoms in the conventional cell
Cell: a = 5.466 Å, c = 8.954 Å
Er ×1 at 0.0000 0.0000 0.0000; neighbours 8 Sn at 3.00–3.16 Å, 12 Mn at 3.52 Å
Mn ×6 at 0.5000 0.0000 0.7523; neighbours 6 Sn at 2.72–2.84 Å, 4 Mn at 2.73 Å, 2 Er at 3.52 Å
Sn ×2 at 0.3333 0.6667 0.0000; neighbours 6 Mn at 2.72 Å, 3 Er at 3.16 Å, 3 Sn at 3.16 Å
Sn ×2 at 0.3333 0.6667 0.5000; neighbours 6 Mn at 2.76 Å, 3 Sn at 3.16 Å
Sn ×2 at 0.0000 0.0000 0.6646; neighbours 6 Mn at 2.84 Å, 1 Sn at 2.95 Å, 1 Er at 3.00 Å
Volume 231.7 Å³ per formula unit, formation energy -0.241 eV/atom
Same arrangement of atoms: TbMn6Sn6, TbNb6Sn6, YV6Sn6, YMn6Sn6

---

Er6MnTe2
Space group P-62m (No. 189), 9 atoms in the conventional cell
Cell: a = 8.095 Å, c = 4.057 Å
Er ×3 at 0.3972 0.0000 0.5000; neighbours 4 Te at 3.20 Å, 1 Mn at 3.22 Å, 12 Er at 3.46–4.30 Å
Er ×3 at 0.7601 0.0000 0.0000; neighbours 2 Mn at 2.81 Å, 2 Te at 3.15 Å, 10 Er at 3.36–4.06 Å
Mn ×1 at 0.0000 0.0000 0.5000; neighbours 9 Er at 2.81–3.22 Å
Te ×2 at 0.3333 0.6667 0.0000; neighbours 9 Er at 3.15–3.20 Å
Volume 230.2 Å³ per formula unit, formation energy -0.696 eV/atom
Same arrangement of atoms: Zr6NiSb2, Er6CoBi2, Dy6CoTe2, Sc6RhTe2

---

NaErMo2O8
Space group I-4 (No. 82), 24 atoms in the conventional cell
Cell: a = 5.144 Å, c = 11.177 Å
Na ×2 at 0.5000 0.0000 0.2500; neighbours 8 O at 2.43–2.46 Å
Er ×2 at 0.5000 0.5000 0.5000; neighbours 8 O at 2.35 Å
Mo ×2 at 0.0000 0.5000 0.2500; neighbours 4 O at 1.77 Å
Mo ×2 at 0.0000 0.0000 0.5000; neighbours 4 O at 1.77 Å
O ×8 at 0.7556 0.3533 0.3394; neighbours 1 Mo at 1.77 Å, 1 Er at 2.35 Å, 1 Na at 2.46 Å
O ×8 at 0.8378 0.2466 0.5820; neighbours 1 Mo at 1.77 Å, 1 Er at 2.36 Å, 1 Na at 2.43 Å
Volume 147.9 Å³ per formula unit, formation energy -2.554 eV/atom
Same arrangement of atoms: NaBiMo2O8

---

Er2Mo4O15
Space group P2_1/c (No. 14), 42 atoms in the conventional cell
Cell: a = 6.741 Å, b = 9.545 Å, c = 10.486 Å, β = 105.48 °
Er ×4 at 0.7873 0.5221 0.7237; neighbours 7 O at 2.24–2.33 Å
Mo ×4 at 0.0813 0.7441 0.5111; neighbours 4 O at 1.75–1.79 Å
Mo ×4 at 0.6192 0.9029 0.6566; neighbours 5 O at 1.74–2.45 Å
O ×4 at 0.6096 0.7209 0.6465; neighbours 1 Mo at 1.74 Å, 1 Er at 2.27 Å
O ×4 at 0.9787 0.6255 0.6037; neighbours 1 Mo at 1.75 Å, 1 Er at 2.26 Å
O ×4 at 0.7780 0.3457 0.5820; neighbours 1 Mo at 1.76 Å, 1 Er at 2.24 Å
O ×2 at 0.5000 0.0000 0.5000; neighbours 2 Mo at 1.87 Å
O ×4 at 0.8789 0.6664 0.9003; neighbours 1 Mo at 1.76 Å, 1 Er at 2.26 Å
O ×4 at 0.5561 0.9704 0.7958; neighbours 1 Mo at 1.75 Å, 1 Er at 2.32 Å
O ×4 at 0.8795 0.9415 0.6822; neighbours 1 Mo at 1.74 Å, 1 Er at 2.33 Å
O ×4 at 0.2481 0.8658 0.6179; neighbours 2 Mo at 1.79–2.45 Å, 1 Er at 2.29 Å
Volume 325.1 Å³ per formula unit, formation energy -2.511 eV/atom

* * *

## Crystal structures (±0.07 eV per atom)

### ErPt2Si2
Space group I4/mmm (No. 139), 10 atoms in the conventional cell
Cell: a = 4.169 Å, c = 9.871 Å
Er ×2 at 0.0000 0.0000 0.0000; neighbours 10 Pt at 3.23–3.62 Å, 8 Si at 3.23 Å, 4 Er at 4.17 Å
Si ×4 at 0.0000 0.5000 0.2500; neighbours 4 Pt at 2.38 Å, 4 Er at 3.23 Å
Pt ×4 at 0.5000 0.5000 0.1332; neighbours 4 Si at 2.38 Å, 1 Pt at 2.63 Å, 5 Er at 3.23–3.62 Å
Volume 85.8 Å³ per formula unit, formation energy -4.76 eV per formula unit
Same arrangement of atoms: TmPt2Si2, CeIr2Si2

---

### ErPt2Sn
Space group P6_3/mmc (No. 194), 8 atoms in the conventional cell
Cell: a = 4.479 Å, c = 8.917 Å
Er ×2 at 0.6667 0.3333 0.7500; neighbours 8 Pt at 2.96–3.02 Å, 6 Sn at 3.41 Å, 6 Er at 4.48 Å
Sn ×2 at 0.0000 0.0000 0.5000; neighbours 6 Pt at 2.71 Å, 6 Er at 3.41 Å
Pt ×4 at 0.6667 0.3333 0.0890; neighbours 3 Sn at 2.71 Å, 4 Pt at 2.87–3.03 Å, 4 Er at 2.96–3.02 Å
Volume 77.5 Å³ per formula unit, formation energy -4.29 eV per formula unit
Same arrangement of atoms: YPt2Sn, MgLaCu2, YPd2Al, CePd2In

---

### RbErS2
Space group R-3m (No. 166), 12 atoms in the conventional cell
Cell: a = 4.025 Å, c = 22.622 Å
Rb ×3 at 0.3333 0.6667 0.6667; neighbours 6 S at 3.28 Å
Er ×3 at 0.0000 0.0000 0.5000; neighbours 6 S at 2.74 Å
S ×6 at 0.6667 0.3333 0.5641; neighbours 3 Er at 2.74 Å, 3 Rb at 3.28 Å
Volume 105.8 Å³ per formula unit, formation energy -8.66 eV per formula unit
Same arrangement of atoms: La2CCl, LiAgF2, CsHoS2, RbNdSe2

---

### RbErSe2
Space group R-3m (No. 166), 12 atoms in the conventional cell
Cell: a = 4.182 Å, c = 23.466 Å
Rb ×3 at 0.6667 0.3333 0.3333; neighbours 6 Se at 3.39 Å
Er ×3 at 0.3333 0.6667 0.1667; neighbours 6 Se at 2.86 Å
Se ×6 at 0.0000 0.0000 0.2319; neighbours 3 Er at 2.86 Å, 3 Rb at 3.39 Å
Volume 118.5 Å³ per formula unit, formation energy -8.10 eV per formula unit
Same arrangement of atoms: KDyO2, KHoO2, RbSmS2, KTmO2

---

### ErRe2
Space group P6_3/mmc (No. 194), 12 atoms in the conventional cell
Cell: a = 5.365 Å, c = 8.737 Å
Er ×4 at 0.3333 0.6667 0.4378; neighbours 12 Re at 3.12–3.14 Å, 4 Er at 3.28 Å
Re ×2 at 0.0000 0.0000 0.5000; neighbours 6 Re at 2.70 Å, 6 Er at 3.14 Å
Re ×6 at 0.8292 0.1708 0.2500; neighbours 6 Re at 2.62–2.75 Å, 6 Er at 3.12–3.14 Å
Volume 54.5 Å³ per formula unit, formation energy -0.76 eV per formula unit
Same arrangement of atoms: HfAl2, HoOs2, Be2V, SmMn2

---

### ErThRe4
Space group P-3m1 (No. 164), 12 atoms in the conventional cell
Cell: a = 5.395 Å, c = 8.973 Å
Er ×2 at 0.6667 0.3333 0.4387; neighbours 12 Re at 3.12–3.16 Å, 3 Er at 3.30 Å, 1 Th at 3.38 Å
Th ×2 at 0.3333 0.6667 0.9382; neighbours 12 Re at 3.16–3.25 Å, 3 Th at 3.31 Å, 1 Er at 3.38 Å
Re ×1 at 0.0000 0.0000 0.5000; neighbours 6 Re at 2.69 Å, 6 Er at 3.16 Å
Re ×1 at 0.0000 0.0000 0.0000; neighbours 6 Re at 2.81 Å, 6 Th at 3.16 Å
Re ×6 at 0.6598 0.8299 0.2580; neighbours 6 Re at 2.64–2.81 Å, 3 Er at 3.12–3.15 Å, 3 Th at 3.22–3.25 Å
Volume 113.1 Å³ per formula unit, formation energy -0.95 eV per formula unit
Same arrangement of atoms: Be4TaMo, ThURe4, TbThRe4, DyThRe4

* * *

## XEr3, X = La, Ce, Pr and Pm, space group I4/mmm (No. 139) (±0.05 eV/atom)

| compound | a (Å) | c (Å) | volume per formula unit (Å³) | formation energy (eV/atom) |
| --- | --- | --- | --- | --- |
| LaEr3 | 5.037 | 9.976 | 126.5 | 0.053 |
| CeEr3 | 4.984 | 9.907 | 123.0 | 0.045 |
| PrEr3 | 4.983 | 9.926 | 123.2 | 0.036 |
| PmEr3 | 4.964 | 9.899 | 121.9 | 0.028 |